Sr3Cu3Y2FeBiO12 polymorphs (calculated, from a machine-learned potential, ±14 kJ/mol)

A) P1, 311.3 Å³ per formula unit, relative energy 404.6 kJ/mol
   Sr: 6 to 10 O at 2.34–3.35 Å
   Y: 5 to 6 O at 2.07–2.48 Å
   Fe: 5 O at 1.87–2.09 Å
   Cu: 4 to 6 O at 1.87–2.43 Å
   Bi: 5 O at 2.06–2.92 Å
   O: 0 to 3 Cu at 1.87–2.43 Å, 0 to 2 Bi at 2.06–2.92 Å, 1 to 4 Sr at 2.34–3.35 Å, 0 to 1 Fe at 1.87–2.09 Å, 0 to 2 Y at 2.07–2.48 Å

B) P1, 286.3 Å³ per formula unit, relative energy 0.0 kJ/mol
   Sr: 9 O at 2.43–2.87 Å
   Y: 8 O at 2.31–2.48 Å
   Fe: 5 O at 1.89–1.95 Å
   Cu: 5 O at 1.92–2.31 Å
   Bi: 4 O at 2.12–2.89 Å
   O: 0 to 2 Cu at 1.92–2.31 Å, 0 to 2 Y at 2.31–2.48 Å, 1 to 5 Sr at 2.43–2.87 Å, 0 to 1 Bi at 2.12–2.89 Å, 0 to 1 Fe at 1.89–1.95 Å